## Crystal structures (computed, ±0.03 eV per atom)

### Na2Ca4Zr4SiS11O48
Space group P1 (No. 1), 210 atoms in the conventional cell
Cell: a = 8.921 Å, b = 15.445 Å, c = 23.121 Å, α = 89.94 °, β = 89.98 °, γ = 89.97 °
Na: neighbours 4 to 6 O at 2.21–2.85 Å
Ca: neighbours 6 O at 2.18–2.44 Å
Zr: neighbours 6 O at 1.86–2.23 Å
Si: neighbours 4 O at 1.56–1.69 Å
S: neighbours 4 O at 1.43–1.53 Å
O: neighbours 0 to 1 S at 1.43–1.53 Å, 0 to 1 Ca at 2.18–2.44 Å, 0 to 1 Zr at 1.86–2.23 Å, 0 to 1 Si at 1.56–1.69 Å, 0 to 1 Na at 2.21–2.85 Å
Volume 1061.9 Å³ per formula unit, formation energy -164.26 eV per formula unit

---

### Na6Ca3ZrSi2S4O24
Space group P1 (No. 1), 120 atoms in the conventional cell
Cell: a = 9.003 Å, b = 9.019 Å, c = 22.229 Å, α = 89.69 °, β = 89.21 °, γ = 61.23 °
Na: neighbours 5 to 8 O at 2.21–3.03 Å
Ca: neighbours 6 to 9 O at 2.19–2.96 Å
Zr: neighbours 6 to 7 O at 1.94–2.45 Å
Si: neighbours 4 O at 1.58–1.69 Å
S: neighbours 4 O at 1.44–1.52 Å
O: neighbours 0 to 1 S at 1.44–1.52 Å, 0 to 2 Ca at 2.19–2.96 Å, 0 to 3 Na at 2.21–3.03 Å, 0 to 1 Zr at 1.94–2.45 Å, 0 to 1 Si at 1.58–1.69 Å
Volume 527.3 Å³ per formula unit, formation energy -100.53 eV per formula unit

---

### Na6Ca4Zr4Si3S9O48
Space group P1 (No. 1), 222 atoms in the conventional cell
Cell: a = 8.998 Å, b = 15.613 Å, c = 22.987 Å, α = 89.47 °, β = 89.93 °, γ = 89.97 °
Na: neighbours 4 to 8 O at 2.22–3.05 Å
Ca: neighbours 6 to 7 O at 2.13–3.03 Å
Zr: neighbours 6 O at 1.88–2.29 Å
Si: neighbours 4 O at 1.57–1.69 Å
S: neighbours 4 O at 1.43–1.51 Å
O: neighbours 0 to 1 S at 1.43–1.51 Å, 0 to 2 Ca at 2.13–3.03 Å, 0 to 2 Na at 2.22–3.05 Å, 0 to 1 Zr at 1.88–2.29 Å, 0 to 1 Si at 1.57–1.69 Å
Volume 1076.4 Å³ per formula unit, formation energy -184.10 eV per formula unit

---

### Na6CaZr7Si6S6O48
Space group P1 (No. 1), 222 atoms in the conventional cell
Cell: a = 8.941 Å, b = 15.570 Å, c = 22.681 Å, α = 89.97 °, β = 89.56 °, γ = 89.98 °
Na: neighbours 5 to 9 O at 2.24–3.01 Å
Ca: neighbours 6 O at 2.17–2.41 Å
Zr: neighbours 6 O at 1.90–2.34 Å
Si: neighbours 4 O at 1.58–1.66 Å
S: neighbours 4 O at 1.44–1.50 Å
O: neighbours 0 to 1 Si at 1.58–1.66 Å, 0 to 1 Zr at 1.90–2.34 Å, 0 to 3 Na at 2.24–3.01 Å, 0 to 1 S at 1.44–1.50 Å, 0 to 1 Ca at 2.17–2.41 Å
Volume 1052.5 Å³ per formula unit, formation energy -201.76 eV per formula unit

---

### Na14Ca2Zr6Si9S3O48
Space group P1 (No. 1), 246 atoms in the conventional cell
Cell: a = 9.124 Å, b = 15.781 Å, c = 22.328 Å, α = 90.11 °, β = 90.21 °, γ = 90.07 °
Na: neighbours 5 to 8 O at 2.25–3.04 Å
Ca: neighbours 6 O at 2.17–2.53 Å
Zr: neighbours 6 O at 1.93–2.43 Å
Si: neighbours 4 O at 1.58–1.68 Å
S: neighbours 4 O at 1.45–1.51 Å
O: neighbours 0 to 1 Si at 1.58–1.68 Å, 0 to 1 Zr at 1.93–2.43 Å, 0 to 4 Na at 2.25–3.04 Å, 0 to 1 S at 1.45–1.51 Å, 0 to 1 Ca at 2.17–2.53 Å
Volume 1071.6 Å³ per formula unit, formation energy -233.88 eV per formula unit

---

### Na2Ca3SnS6O24
Space group P3 (No. 143), 108 atoms in the conventional cell
Cell: a = 8.755 Å, c = 23.287 Å
Na ×1 at 0.3333 0.6667 0.5056
Na ×1 at 0.3333 0.6667 0.0056
Na ×1 at 0.0000 0.0000 0.8362
Na ×1 at 0.0000 0.0000 0.3372
Na ×1 at 0.6667 0.3333 0.1712
Na ×1 at 0.6667 0.3333 0.6538
Ca ×1 at 0.3333 0.6667 0.6477
Ca ×1 at 0.3333 0.6667 0.1479
Ca ×1 at 0.0000 0.0000 0.6868
Ca ×1 at 0.0000 0.0000 0.1865
Ca ×1 at 0.0000 0.0000 0.9811
Ca ×1 at 0.0000 0.0000 0.4848
Ca ×1 at 0.6667 0.3333 0.5149
Ca ×1 at 0.6667 0.3333 0.3133
Ca ×1 at 0.6667 0.3333 0.8030
Sn ×1 at 0.3333 0.6667 0.3490
Sn ×1 at 0.3333 0.6667 0.8567
Sn ×1 at 0.6667 0.3333 0.0155
S ×3 at 0.6344 0.6763 0.2511
S ×3 at 0.6283 0.9388 0.7610
S ×3 at 0.3127 0.0083 0.5853
S ×3 at 0.3144 0.3086 0.0741
S ×3 at 0.9665 0.3527 0.9169
S ×3 at 0.9805 0.6450 0.4066
O ×3 at 0.5411 0.6832 0.3044
O ×3 at 0.5548 0.8510 0.8200
O ×3 at 0.1937 0.7452 0.7172
O ×3 at 0.1574 0.4347 0.2015
O ×3 at 0.2396 0.0382 0.6382
O ×3 at 0.2105 0.2054 0.1222
O ×3 at 0.7533 0.9777 0.0192
O ×3 at 0.8073 0.7578 0.5346
O ×3 at 0.8832 0.3668 0.9718
O ×3 at 0.8776 0.5399 0.4546
O ×3 at 0.4196 0.3109 0.3517
O ×3 at 0.4892 0.1252 0.8679
O ×3 at 0.3724 0.5175 0.4066
O ×3 at 0.3611 0.8512 0.9200
O ×3 at 0.2704 0.8227 0.5824
O ×3 at 0.3768 0.4967 0.0799
O ×3 at 0.9897 0.8074 0.7664
O ×3 at 0.9847 0.1793 0.2586
O ×3 at 0.9765 0.1926 0.9175
O ×3 at 0.0377 0.8315 0.4129
O ×3 at 0.7144 0.1902 0.0736
O ×3 at 0.6169 0.4938 0.5865
O ×3 at 0.6083 0.4986 0.2445
O ×3 at 0.5872 0.0798 0.7535
Volume 515.2 Å³ per formula unit, formation energy -76.13 eV per formula unit

---

### Na9Ca11TaS18O72
Space group P1 (No. 1), 111 atoms in the conventional cell
Cell: a = 8.866 Å, b = 8.882 Å, c = 22.486 Å, α = 90.07 °, β = 90.47 °, γ = 118.47 °
Na: neighbours 6 to 9 O at 2.28–3.05 Å
Ca: neighbours 6 to 8 O at 2.20–3.04 Å
Ta: neighbours 6 O at 1.94–1.97 Å
S: neighbours 4 O at 1.43–1.56 Å
O: neighbours 1 S at 1.43–1.56 Å, 0 to 2 Na at 2.28–3.05 Å, 0 to 2 Ca at 2.20–3.04 Å, 0 to 1 Ta at 1.94–1.97 Å
Volume 1556.5 Å³ per formula unit, formation energy -252.43 eV per formula unit

---

### Na3Ca5TaS9O36
Space group P3c1 (No. 158), 108 atoms in the conventional cell
Cell: a = 8.834 Å, c = 23.424 Å
Na ×2 at 0.0000 0.0000 0.5039
Na ×2 at 0.6667 0.3333 0.8262
Na ×2 at 0.3333 0.6667 0.1602
Ca ×2 at 0.0000 0.0000 0.3551
Ca ×2 at 0.0000 0.0000 0.6468
Ca ×2 at 0.6667 0.3333 0.6751
Ca ×2 at 0.6667 0.3333 0.9793
Ca ×2 at 0.3333 0.6667 0.0250
Ta ×2 at 0.3333 0.6667 0.3163
S ×6 at 0.3055 0.9986 0.2559
S ×6 at 0.9712 0.3221 0.5820
S ×6 at 0.6189 0.6570 0.9144
O ×6 at 0.2342 0.0208 0.3088
O ×6 at 0.7681 0.9582 0.7078
O ×6 at 0.8592 0.2698 0.6329
O ×6 at 0.4389 0.3099 0.0307
O ×6 at 0.5096 0.6251 0.9634
O ×6 at 0.1512 0.6693 0.3620
O ×6 at 0.0428 0.8233 0.4179
O ×6 at 0.0446 0.2055 0.5758
O ×6 at 0.6618 0.1430 0.7469
O ×6 at 0.6480 0.5124 0.9023
O ×6 at 0.3873 0.5033 0.0898
O ×6 at 0.3266 0.8364 0.2636
Volume 791.6 Å³ per formula unit, formation energy -120.64 eV per formula unit

---

## Crystal structure

Na2Ca5Ti3S12O48
Space group P1 (No. 1), 210 atoms in the conventional cell
Cell: a = 8.581 Å, b = 14.635 Å, c = 23.168 Å, α = 89.95 °, β = 89.87 °, γ = 89.24 °
Na: neighbours 5 to 7 O at 2.18–3.01 Å
Ca: neighbours 6 to 8 O at 2.22–2.96 Å
Ti: neighbours 6 O at 1.85–2.07 Å
S: neighbours 4 O at 1.43–1.54 Å
O: neighbours 1 S at 1.43–1.54 Å, 0 to 2 Ca at 2.22–2.96 Å, 0 to 1 Ti at 1.85–2.07 Å, 0 to 1 Na at 2.18–3.01 Å
Volume 969.8 Å³ per formula unit, formation energy -153.03 eV per formula unit